# Crystal structures (calculated, machine-learned potential, ±0.03 eV/atom)

### MgFe6O6F6
Space group P1 (No. 1), 19 atoms in the conventional cell
Cell: a = 4.939 Å, b = 5.689 Å, c = 7.605 Å, α = 84.81 °, β = 85.74 °, γ = 83.34 °
Mg ×1 at 0.0228 0.6389 0.8166; neighbours 4 F at 1.91–2.18 Å, 2 O at 1.96–2.02 Å
Fe ×1 at 0.5057 0.8797 0.6671; neighbours 4 O at 1.87–2.01 Å, 2 F at 2.28–2.36 Å
Fe ×1 at 0.4923 0.5121 0.0328; neighbours 3 O at 1.86–1.97 Å, 3 F at 2.09–2.30 Å
Fe ×1 at 0.4884 0.1635 0.3238; neighbours 4 O at 1.92–2.00 Å, 2 F at 2.06–2.32 Å
Fe ×1 at 0.9322 0.2116 0.6215; neighbours 2 O at 1.87–1.90 Å, 2 F at 1.95–2.14 Å
Fe ×1 at 0.0030 0.6833 0.3405; neighbours 2 O at 1.86 Å, 4 F at 2.02–2.21 Å
Fe ×1 at 0.0049 0.0394 0.9959; neighbours 3 O at 1.91–2.09 Å, 3 F at 2.11–2.32 Å
O ×1 at 0.8135 0.9631 0.7750; neighbours 3 Fe at 1.87–2.09 Å, 1 Mg at 2.02 Å
O ×1 at 0.6866 0.2137 0.0990; neighbours 3 Fe at 1.90–1.92 Å
O ×1 at 0.7040 0.8802 0.4272; neighbours 3 Fe at 1.86–2.01 Å
O ×1 at 0.3134 0.1542 0.5637; neighbours 3 Fe at 1.87–1.96 Å
O ×1 at 0.2969 0.4832 0.2504; neighbours 3 Fe at 1.86–2.00 Å
O ×1 at 0.3170 0.7950 0.8990; neighbours 1 Mg at 1.96 Å, 3 Fe at 1.97–2.09 Å
F ×1 at 0.7991 0.3987 0.4113; neighbours 3 Fe at 1.95–2.32 Å
F ×1 at 0.8288 0.6822 0.0807; neighbours 3 Fe at 2.09–2.32 Å, 1 Mg at 2.18 Å
F ×1 at 0.7132 0.4970 0.7568; neighbours 1 Mg at 1.91 Å, 3 Fe at 2.14–2.36 Å
F ×1 at 0.1968 0.9749 0.2405; neighbours 3 Fe at 2.06–2.13 Å
F ×1 at 0.1881 0.6656 0.5739; neighbours 1 Mg at 1.96 Å, 2 Fe at 2.05–2.28 Å
F ×1 at 0.2072 0.3425 0.9160; neighbours 1 Mg at 1.94 Å, 2 Fe at 2.09–2.11 Å
Volume 211.0 Å³ per formula unit, formation energy -2.115 eV/atom

### K2TeO3
Space group P-3 (No. 147), 12 atoms in the conventional cell
Cell: a = 6.254 Å, c = 6.968 Å
K ×1 at 0.0000 0.0000 0.0000; neighbours 6 O at 2.80 Å
K ×2 at 0.3333 0.6667 0.6208; neighbours 6 O at 2.73–3.00 Å
K ×1 at 0.0000 0.0000 0.5000; neighbours 6 O at 2.69 Å
Te ×2 at 0.6667 0.3333 0.8600; neighbours 3 O at 1.85 Å
O ×6 at 0.8965 0.2754 0.7385; neighbours 1 Te at 1.85 Å, 4 K at 2.69–3.00 Å
Volume 118.0 Å³ per formula unit, formation energy -1.701 eV/atom

### Ce2S3O18
Space group P1 (No. 1), 46 atoms in the conventional cell
Cell: a = 6.448 Å, b = 8.523 Å, c = 12.757 Å, α = 94.09 °, β = 90.17 °, γ = 104.33 °
Ce ×1 at 0.2189 0.3827 0.6787; neighbours 7 O at 2.11–2.45 Å
Ce ×1 at 0.1960 0.3367 0.1655; neighbours 8 O at 2.14–2.97 Å
Ce ×1 at 0.7811 0.6173 0.3216; neighbours 7 O at 2.11–2.45 Å
Ce ×1 at 0.8040 0.6635 0.8349; neighbours 8 O at 2.14–2.98 Å
S ×1 at 0.7096 0.4034 0.0563; neighbours 4 O at 1.47–1.49 Å
S ×1 at 0.7291 0.4139 0.5686; neighbours 4 O at 1.47–1.50 Å
S ×1 at 0.2904 0.5966 0.9440; neighbours 4 O at 1.47–1.49 Å
S ×1 at 0.2706 0.5859 0.4316; neighbours 4 O at 1.47–1.50 Å
S ×1 at 0.2057 0.9764 0.7470; neighbours 4 O at 1.42–1.55 Å
S ×1 at 0.7938 0.0226 0.2520; neighbours 4 O at 1.42–1.55 Å
O ×1 at 0.7059 0.4515 0.4596; neighbours 1 S at 1.47 Å, 1 Ce at 2.31 Å
O ×1 at 0.7156 0.4561 0.9488; neighbours 1 S at 1.47 Å, 1 Ce at 2.33 Å
O ×1 at 0.2939 0.5479 0.5406; neighbours 1 S at 1.47 Å, 1 Ce at 2.31 Å
O ×1 at 0.2844 0.5437 0.0515; neighbours 1 S at 1.47 Å, 1 Ce at 2.33 Å
O ×1 at 0.5247 0.3158 0.6041; neighbours 1 S at 1.47 Å, 1 Ce at 2.37 Å
O ×1 at 0.8752 0.3149 0.0692; neighbours 1 S at 1.47 Å, 1 Ce at 2.36 Å
O ×1 at 0.4750 0.6840 0.3962; neighbours 1 S at 1.47 Å, 1 Ce at 2.37 Å
O ×1 at 0.1247 0.6851 0.9313; neighbours 1 S at 1.47 Å, 1 Ce at 2.36 Å
O ×1 at 0.7922 0.5728 0.6339; neighbours 1 S at 1.50 Å, 1 Ce at 2.62 Å
O ×1 at 0.7487 0.5497 0.1314; neighbours 1 S at 1.49 Å, 1 Ce at 2.45 Å
O ×1 at 0.2074 0.4271 0.3662; neighbours 1 S at 1.50 Å, 1 Ce at 2.62 Å
O ×1 at 0.2512 0.4504 0.8689; neighbours 1 S at 1.49 Å, 1 Ce at 2.45 Å
O ×1 at 0.8971 0.3263 0.5771; neighbours 1 S at 1.47 Å, 1 Ce at 2.37 Å
O ×1 at 0.4971 0.2960 0.0734; neighbours 1 S at 1.47 Å, 1 Ce at 2.36 Å
O ×1 at 0.1027 0.6735 0.4233; neighbours 1 S at 1.47 Å, 1 Ce at 2.37 Å
O ×1 at 0.5028 0.7040 0.9270; neighbours 1 S at 1.47 Å, 1 Ce at 2.36 Å
O ×1 at 0.3308 0.0080 0.8416; neighbours 1 S at 1.42 Å
O ×1 at 0.7187 0.1035 0.3397; neighbours 1 S at 1.42 Å
O ×1 at 0.6703 0.9893 0.1569; neighbours 1 S at 1.42 Å
O ×1 at 0.2786 0.8961 0.6584; neighbours 1 S at 1.42 Å
O ×1 at 0.9758 0.8826 0.7715; neighbours 1 S at 1.54 Å, 1 Ce at 2.14 Å
O ×1 at 0.8360 0.8617 0.2845; neighbours 1 S at 1.55 Å, 1 Ce at 2.11 Å
O ×1 at 0.0237 0.1170 0.2281; neighbours 1 S at 1.54 Å, 1 Ce at 2.14 Å
O ×1 at 0.1641 0.1382 0.7157; neighbours 1 S at 1.55 Å, 1 Ce at 2.11 Å
O ×1 at 0.7316 0.1660 0.7683; neighbours 1 O at 1.20 Å
O ×1 at 0.2246 0.8594 0.1443; neighbours 1 O at 1.20 Å
O ×1 at 0.2693 0.8356 0.2325; neighbours 1 O at 1.20 Å
O ×1 at 0.7751 0.1402 0.8563; neighbours 1 O at 1.20 Å
O ×1 at 0.5090 0.5783 0.7370; neighbours 2 Ce at 2.21–2.26 Å
O ×1 at 0.0144 0.4956 0.2431; neighbours 2 Ce at 2.19–2.23 Å
O ×1 at 0.4912 0.4213 0.2633; neighbours 2 Ce at 2.21–2.26 Å
O ×1 at 0.9864 0.5056 0.7568; neighbours 2 Ce at 2.19–2.23 Å
O ×1 at 0.9232 0.9509 0.5142; neighbours 1 O at 1.20 Å
O ×1 at 0.9277 0.9425 0.9958; neighbours 1 O at 1.20 Å, 1 Ce at 2.98 Å
O ×1 at 0.0751 0.0506 0.4855; neighbours 1 O at 1.20 Å
O ×1 at 0.0768 0.0597 0.0038; neighbours 1 O at 1.20 Å, 1 Ce at 2.97 Å
Volume 338.7 Å³ per formula unit, formation energy -1.579 eV/atom